## Relaxed crystal structures (computed, from a machine-learned potential, ±6 kJ/mol per atom)

CeCoIn5
Space group P4/mmm (No. 123), 7 atoms in the conventional cell
Cell: a = 4.562 Å, c = 7.476 Å
Ce ×1; neighbours 12 In at 3.23–3.24 Å, 2 Co at 3.74 Å, 4 Ce at 4.56 Å
In ×1; neighbours 4 Ce at 3.23 Å, 8 In at 3.24 Å
In ×4; neighbours 2 Co at 2.69 Å, 7 In at 2.86–3.24 Å, 2 Ce at 3.24 Å
Co ×1; neighbours 8 In at 2.69 Å, 2 Ce at 3.74 Å
Volume 155.6 Å³ per formula unit, formation energy −274 kJ/mol
Same arrangement of atoms: NpNiGa5, URuGa5, TbCoIn5, ErCoIn5

---

Cu3P4Se4Br3
Space group P2_1 (No. 4), 168 atoms in the conventional cell
Cell: a = 19.032 Å, b = 6.347 Å, c = 33.572 Å, β = 90.22 °
Cu: neighbours 1 P at 2.20–2.22 Å, 3 Br at 2.42–2.54 Å
P: neighbours 0 to 1 Cu at 2.20–2.22 Å, 0 to 2 P at 2.23 Å, 1 to 3 Se at 2.21–2.28 Å
Se: neighbours 2 P at 2.21–2.28 Å
Br: neighbours 3 Cu at 2.42–2.54 Å
Volume 337.9 Å³ per formula unit, formation energy −415 kJ/mol

---

CaZnH5P2O8
Space group P2_1/c (No. 14), 68 atoms in the conventional cell
Cell: a = 7.209 Å, b = 7.694 Å, c = 15.310 Å, β = 111.40 °
Ca ×4; neighbours 8 O at 2.36–2.95 Å
Zn ×4; neighbours 4 O at 1.94 Å
P ×4; neighbours 1 H at 1.39 Å, 3 O at 1.51–1.53 Å
P ×4; neighbours 1 H at 1.39 Å, 3 O at 1.51–1.54 Å
H ×4; neighbours 1 P at 1.39 Å
H ×4; neighbours 1 P at 1.39 Å
H ×4; neighbours 1 O at 0.97 Å
H ×4; neighbours 1 O at 0.97 Å
H ×4; neighbours 1 O at 1.00 Å
O ×4; neighbours 1 P at 1.53 Å, 1 Zn at 1.95 Å, 1 Ca at 2.95 Å
O ×4; neighbours 1 P at 1.53 Å, 1 Zn at 1.96 Å
O ×4; neighbours 1 P at 1.51 Å, 1 Ca at 2.37 Å
O ×4; neighbours 1 P at 1.53 Å, 1 Zn at 1.94 Å, 1 Ca at 2.54 Å
O ×4; neighbours 1 P at 1.54 Å, 1 Zn at 1.95 Å, 1 Ca at 2.42 Å
O ×4; neighbours 2 H at 0.97 Å, 1 Ca at 2.37 Å
O ×4; neighbours 1 H at 1.00 Å, 1 Ca at 2.49 Å
O ×4; neighbours 1 P at 1.51 Å, 2 Ca at 2.36–2.47 Å
Volume 197.7 Å³ per formula unit, formation energy −2898 kJ/mol

---

YSbO3
Space group P6_3/mmc (No. 194), 10 atoms in the conventional cell
Cell: a = 3.722 Å, c = 12.696 Å
Y ×2; neighbours 8 O at 2.35–3.17 Å
Sb ×2; neighbours 5 O at 2.15–2.22 Å
O ×4; neighbours 1 Sb at 2.22 Å, 3 Y at 2.35 Å
O ×2; neighbours 3 Sb at 2.15 Å, 2 Y at 3.17 Å
Volume 76.2 Å³ per formula unit, formation energy −1184 kJ/mol
Same arrangement of atoms: ScGaO3, TmAlO3, LuAlO3, LuGaO3

---

U3Zn
Space group I4/mmm (No. 139), 8 atoms in the conventional cell
Cell: a = 4.349 Å, c = 8.415 Å
U ×4; neighbours 14 U at 3.03–4.35 Å, 4 Zn at 3.03 Å
U ×2; neighbours 12 U at 3.03–4.35 Å, 4 Zn at 3.08 Å
Zn ×2; neighbours 12 U at 3.03–3.08 Å
Volume 79.6 Å³ per formula unit, formation energy 39 kJ/mol
Same arrangement of atoms: Ce3Zn, Ce3Dy

---

LiV3OF11
Space group P1 (No. 1), 32 atoms in the conventional cell
Cell: a = 4.879 Å, b = 5.432 Å, c = 14.656 Å, α = 95.74 °, β = 90.94 °, γ = 90.29 °
Li ×1; neighbours 5 F at 1.84–2.04 Å
Li ×1; neighbours 4 F at 1.85–2.29 Å, 1 O at 1.96 Å
V ×1; neighbours 1 O at 1.62 Å, 5 F at 1.84–2.01 Å
V ×1; neighbours 5 F at 1.69–1.97 Å, 1 O at 2.17 Å
V ×1; neighbours 6 F at 1.83–2.01 Å
V ×1; neighbours 6 F at 1.71–1.97 Å
V ×1; neighbours 1 O at 1.60 Å, 5 F at 1.69–2.21 Å
V ×1; neighbours 6 F at 1.72–1.98 Å
O ×1; neighbours 1 V at 1.62 Å, 1 Li at 1.96 Å
O ×1; neighbours 2 V at 1.60–2.17 Å
F ×1; neighbours 2 V at 1.93–1.97 Å
F ×1; neighbours 2 V at 1.84–2.00 Å
F ×1; neighbours 2 V at 1.79–2.21 Å
F ×1; neighbours 1 Li at 1.84 Å, 1 V at 1.85 Å
F ×1; neighbours 1 V at 1.69 Å
F ×1; neighbours 1 V at 1.83 Å, 1 Li at 1.85 Å
F ×1; neighbours 1 V at 1.77 Å, 1 Li at 1.98 Å
F ×1; neighbours 1 V at 1.71 Å
F ×1; neighbours 2 V at 1.86–1.96 Å
F ×1; neighbours 2 V at 1.88–2.01 Å
F ×1; neighbours 2 V at 1.89–1.97 Å
F ×1; neighbours 2 V at 1.88–2.00 Å
F ×1; neighbours 2 V at 1.90 Å
F ×1; neighbours 1 V at 1.79 Å, 1 Li at 1.97 Å
F ×1; neighbours 1 V at 1.77 Å, 1 Li at 2.02 Å
F ×1; neighbours 1 V at 1.69 Å
F ×1; neighbours 1 V at 1.72 Å, 1 Li at 2.29 Å
F ×1; neighbours 1 V at 1.84 Å
F ×1; neighbours 1 V at 1.79 Å, 1 Li at 2.04 Å
F ×1; neighbours 2 V at 1.91–2.01 Å
F ×1; neighbours 1 Li at 1.96 Å, 2 V at 1.97–1.99 Å
F ×1; neighbours 2 V at 1.97 Å, 1 Li at 2.03 Å
Volume 193.2 Å³ per formula unit, formation energy −4431 kJ/mol

---

## Relaxed crystal structures (±5 kJ/mol per atom)

BaPdTb2O5
Space group P4/mbm (No. 127), 18 atoms in the conventional cell
Cell: a = 6.534 Å, c = 5.840 Å
Ba ×2; neighbours 10 O at 2.92 Å
Tb ×4; neighbours 8 O at 2.23–2.51 Å
Pd ×2; neighbours 4 O at 1.99 Å
O ×2; neighbours 4 Tb at 2.42 Å, 2 Ba at 2.92 Å
O ×8; neighbours 1 Pd at 1.99 Å, 3 Tb at 2.23–2.51 Å, 2 Ba at 2.93 Å
Volume 124.7 Å³ per formula unit, formation energy -2607 kJ/mol
Same arrangement of atoms: BaCuPr2O5, BaPdEu2O5, BaPdPr2O5, RbK2PdF5

FeO2
Space group I4/m (No. 87), 24 atoms in the conventional cell
Cell: a = 9.578 Å, c = 2.840 Å
Fe ×8; neighbours 6 O at 1.84–1.89 Å
O ×8; neighbours 3 Fe at 1.84–1.86 Å
O ×8; neighbours 3 Fe at 1.88 Å
Volume 32.6 Å³ per formula unit, formation energy -351 kJ/mol
Same arrangement of atoms: TiO2, MoO2, NiO2, VO2

Pr2Ni7
Space group P6_3/mmc (No. 194), 36 atoms in the conventional cell
Cell: a = 4.983 Å, c = 24.339 Å
Pr ×4; neighbours 12 Ni at 2.85–3.18 Å, 10 Pr at 3.22–4.98 Å
Pr ×4; neighbours 18 Ni at 2.88–3.28 Å, 8 Pr at 3.51–4.98 Å
Ni ×2; neighbours 6 Ni at 2.55 Å, 6 Pr at 2.97 Å
Ni ×6; neighbours 8 Ni at 2.46–2.50 Å, 4 Pr at 3.10 Å
Ni ×12; neighbours 7 Ni at 2.44–2.55 Å, 5 Pr at 2.85–3.28 Å
Ni ×4; neighbours 9 Ni at 2.45–2.88 Å, 3 Pr at 2.88 Å
Ni ×4; neighbours 9 Ni at 2.44–2.88 Å, 3 Pr at 2.88 Å
Volume 130.9 Å³ per formula unit, formation energy -291 kJ/mol
Same arrangement of atoms: La2Ni7, Pr2Co7, Th2Co7, Th2Ni7

DyFe5P3
Space group Pnma (No. 62), 36 atoms in the conventional cell
Cell: a = 11.862 Å, b = 3.651 Å, c = 10.308 Å
Dy ×4; neighbours 7 P at 2.79–3.68 Å, 12 Fe at 2.95–3.61 Å, 2 Dy at 3.65 Å
Fe ×4; neighbours 5 P at 2.28–2.57 Å, 8 Fe at 2.60–2.77 Å, 2 Dy at 3.38–3.61 Å
Fe ×4; neighbours 4 P at 2.25–2.30 Å, 5 Fe at 2.55–2.75 Å, 3 Dy at 2.95–3.12 Å
Fe ×4; neighbours 4 P at 2.23–2.36 Å, 5 Fe at 2.54–2.77 Å, 3 Dy at 3.10 Å
Fe ×4; neighbours 4 P at 2.31 Å, 5 Fe at 2.54–2.65 Å, 3 Dy at 3.01–3.04 Å
Fe ×4; neighbours 4 P at 2.17–2.24 Å, 7 Fe at 2.54–2.70 Å, 1 Dy at 2.96 Å
P ×4; neighbours 7 Fe at 2.18–2.57 Å, 2 Dy at 2.82 Å
P ×4; neighbours 7 Fe at 2.17–2.49 Å, 2 Dy at 2.79 Å
P ×4; neighbours 7 Fe at 2.28–2.36 Å, 3 Dy at 2.86–3.68 Å
Volume 111.6 Å³ per formula unit, formation energy -610 kJ/mol